Relaxed crystal structure (calculated, ±6 kJ/mol per atom)

### U2Al3Ga
Space group R-3m (No. 166), 18 atoms in the conventional cell
Cell: a = 5.457 Å, c = 13.320 Å
U ×6; neighbours 9 Al at 3.18–3.22 Å, 3 Ga at 3.20 Å, 4 U at 3.27–3.36 Å
Al ×9; neighbours 2 Ga at 2.72 Å, 4 Al at 2.73 Å, 6 U at 3.18–3.22 Å
Ga ×3; neighbours 6 Al at 2.72 Å, 6 U at 3.20 Å
Volume 114.5 Å³ per formula unit, formation energy -198 kJ/mol